Relaxed crystal structures (computed, from a machine-learned potential, ±0.05 eV/atom)

### Y6N2O5
Space group C2/m (No. 12), 26 atoms in the conventional cell
Cell: a = 10.734 Å, b = 4.729 Å, c = 7.530 Å, β = 98.52 °
Y ×4 at 0.2090 0.5000 0.1390; neighbours 5 O at 2.33–2.40 Å, 1 N at 2.37 Å
Y ×4 at 0.4345 0.0000 0.2834; neighbours 4 O at 2.30–2.37 Å, 2 N at 2.33–2.46 Å
Y ×4 at 0.3550 0.5000 0.5776; neighbours 3 O at 2.32–2.45 Å, 3 N at 2.36–2.40 Å
N ×4 at 0.1425 0.5000 0.4253; neighbours 6 Y at 2.33–2.46 Å
O ×4 at 0.4206 0.5000 0.2974; neighbours 5 Y at 2.32–2.45 Å
O ×2 at 0.0000 0.5000 0.0000; neighbours 4 Y at 2.33 Å
O ×4 at 0.2284 0.0000 0.1451; neighbours 5 Y at 2.30–2.39 Å
Volume 189.0 Å³ per formula unit, formation energy -3.021 eV/atom

### YFeW2O8
Space group P1 (No. 1), 12 atoms in the conventional cell
Cell: a = 5.036 Å, b = 5.846 Å, c = 5.856 Å, α = 109.21 °, β = 90.40 °, γ = 111.80 °
Y ×1 at 0.4833 0.1001 0.7117; neighbours 7 O at 2.23–3.19 Å
Fe ×1 at 0.9762 0.1139 0.2852; neighbours 4 O at 1.91–2.33 Å
W ×1 at 0.7108 0.5906 0.3932; neighbours 6 O at 1.77–2.16 Å
W ×1 at 0.2199 0.6113 0.0454; neighbours 6 O at 1.77–2.18 Å
O ×1 at 0.7138 0.8280 0.6747; neighbours 1 W at 1.77 Å, 1 Y at 2.25 Å
O ×1 at 0.7410 0.3106 0.4795; neighbours 1 W at 1.92 Å, 1 Fe at 2.05 Å, 1 Y at 2.23 Å
O ×1 at 0.6178 0.7932 0.1957; neighbours 2 W at 1.92–2.07 Å, 1 Fe at 1.97 Å, 1 Y at 3.19 Å
O ×1 at 0.8242 0.4041 0.0472; neighbours 2 W at 1.91–2.16 Å, 1 Y at 2.31 Å
O ×1 at 0.2163 0.8571 0.9333; neighbours 1 W at 1.77 Å, 1 Y at 2.31 Å
O ×1 at 0.2560 0.3731 0.7794; neighbours 1 W at 1.78 Å, 1 Y at 2.23 Å
O ×1 at 0.3085 0.3886 0.2488; neighbours 1 Fe at 1.91 Å, 2 W at 1.94–2.18 Å
O ×1 at 0.1323 0.8255 0.3846; neighbours 2 W at 2.07–2.12 Å, 1 Y at 2.28 Å, 1 Fe at 2.33 Å
Volume 149.5 Å³ per formula unit, formation energy -2.418 eV/atom

### LiZn2Fe4O8
Space group C2/m (No. 12), 30 atoms in the conventional cell
Cell: a = 10.193 Å, b = 5.827 Å, c = 6.094 Å, β = 123.11 °
Li ×2 at 0.5000 0.5000 0.0000; neighbours 6 O at 2.08–2.21 Å
Zn ×4 at 0.7500 0.7500 0.0000; neighbours 6 O at 1.98–2.19 Å
Fe ×4 at 0.8514 0.0000 0.5622; neighbours 4 O at 1.85–1.93 Å
Fe ×2 at 0.5000 0.0000 0.0000; neighbours 6 O at 1.96–2.08 Å
Fe ×2 at 0.5000 0.0000 0.5000; neighbours 6 O at 2.07–2.14 Å
O ×4 at 0.7710 0.5000 0.8011; neighbours 2 Fe at 1.85–1.96 Å, 2 Zn at 1.98 Å
O ×4 at 0.7577 0.5000 0.2649; neighbours 2 Fe at 1.91–2.07 Å, 2 Zn at 2.14 Å, 1 Li at 2.21 Å
O ×8 at 0.5058 0.2500 0.2491; neighbours 3 Fe at 1.93–2.14 Å, 1 Li at 2.08 Å, 1 Zn at 2.19 Å
Volume 151.6 Å³ per formula unit, formation energy -1.651 eV/atom

### LaPdGe
Space group C2/m (No. 12), 12 atoms in the conventional cell
Cell: a = 10.479 Å, b = 4.499 Å, c = 7.589 Å, β = 133.36 °
La ×4 at 0.7607 0.0000 0.7960; neighbours 6 Pd at 3.04–3.32 Å, 6 Ge at 3.13–3.36 Å, 8 La at 3.66–4.89 Å
Ge ×4 at 0.0487 0.0000 0.3884; neighbours 1 Ge at 2.51 Å, 3 Pd at 2.55–3.15 Å, 6 La at 3.13–3.36 Å
Pd ×4 at 0.0374 0.5000 0.2210; neighbours 3 Ge at 2.55–3.15 Å, 1 Pd at 2.87 Å, 6 La at 3.04–3.32 Å
Volume 65.0 Å³ per formula unit, formation energy -0.914 eV/atom

### Na5LiMn2C2P2O14
Space group P2_1 (No. 4), 52 atoms in the conventional cell
Cell: a = 8.816 Å, b = 6.674 Å, c = 10.194 Å, β = 90.32 °
Na ×2 at 0.0829 0.7449 0.1266; neighbours 6 O at 2.32–2.75 Å
Na ×2 at 0.0866 0.7478 0.6294; neighbours 6 O at 2.27–2.59 Å
Na ×2 at 0.2537 0.0035 0.8760; neighbours 7 O at 2.35–2.68 Å
Na ×2 at 0.2563 0.9986 0.3729; neighbours 7 O at 2.27–2.88 Å
Na ×2 at 0.2566 0.5009 0.3727; neighbours 7 O at 2.27–2.94 Å
Li ×2 at 0.2895 0.5430 0.8501; neighbours 4 O at 2.01–2.16 Å
Mn ×2 at 0.3512 0.2552 0.1324; neighbours 6 O at 2.12–2.32 Å
Mn ×2 at 0.3623 0.2510 0.6439; neighbours 6 O at 2.10–2.31 Å
P ×2 at 0.4132 0.7542 0.0950; neighbours 4 O at 1.53 Å
P ×2 at 0.4158 0.7508 0.6059; neighbours 4 O at 1.53–1.55 Å
C ×2 at 0.0468 0.2342 0.1229; neighbours 3 O at 1.28 Å
C ×2 at 0.0615 0.2480 0.6179; neighbours 3 O at 1.28 Å
O ×2 at 0.0983 0.7185 0.8823; neighbours 1 C at 1.28 Å, 1 Li at 2.08 Å, 3 Na at 2.35–2.59 Å
O ×2 at 0.0830 0.7502 0.3960; neighbours 1 C at 1.28 Å, 4 Na at 2.27–2.75 Å
O ×2 at 0.1163 0.2490 0.2342; neighbours 1 C at 1.29 Å, 3 Na at 2.27–2.52 Å, 1 Mn at 2.32 Å
O ×2 at 0.1223 0.2400 0.7323; neighbours 1 C at 1.28 Å, 1 Mn at 2.31 Å, 2 Na at 2.32–2.44 Å
O ×2 at 0.1263 0.2381 0.0176; neighbours 1 C at 1.28 Å, 1 Mn at 2.30 Å, 2 Na at 2.35–2.41 Å
O ×2 at 0.1482 0.2543 0.5163; neighbours 1 C at 1.29 Å, 1 Mn at 2.29 Å, 3 Na at 2.40–2.54 Å
O ×2 at 0.3155 0.9370 0.1299; neighbours 1 P at 1.54 Å, 1 Mn at 2.15 Å, 3 Na at 2.42–2.68 Å
O ×2 at 0.3292 0.5704 0.1483; neighbours 1 P at 1.53 Å, 1 Mn at 2.12 Å, 2 Na at 2.42–2.47 Å
O ×2 at 0.3245 0.9364 0.6465; neighbours 1 P at 1.54 Å, 1 Mn at 2.13 Å, 3 Na at 2.45–2.88 Å
O ×2 at 0.3225 0.5685 0.6523; neighbours 1 P at 1.54 Å, 1 Li at 2.05 Å, 1 Mn at 2.15 Å, 2 Na at 2.41–2.94 Å
O ×2 at 0.4259 0.7375 0.9439; neighbours 1 P at 1.55 Å, 1 Li at 2.01 Å, 1 Mn at 2.12 Å, 1 Na at 2.43 Å
O ×2 at 0.4244 0.2735 0.8492; neighbours 1 P at 1.54 Å, 1 Li at 2.16 Å, 1 Mn at 2.17 Å, 1 Na at 2.36 Å
O ×2 at 0.4294 0.7463 0.4548; neighbours 1 P at 1.55 Å, 1 Mn at 2.10 Å, 2 Na at 2.38–2.42 Å
O ×2 at 0.4251 0.2482 0.3341; neighbours 1 P at 1.53 Å, 1 Mn at 2.15 Å, 2 Na at 2.27 Å
Volume 299.9 Å³ per formula unit, formation energy -2.295 eV/atom

### RbMgRuO3
Space group P1 (No. 1), 6 atoms in the conventional cell
Cell: a = 3.939 Å, b = 3.949 Å, c = 6.303 Å, α = 101.98 °, β = 97.34 °, γ = 93.77 °
Rb ×1 at 0.0411 0.1302 0.9264; neighbours 9 O at 2.81–3.71 Å
Mg ×1 at 0.9360 0.9155 0.4108; neighbours 5 O at 2.04–2.11 Å
Ru ×1 at 0.4677 0.4534 0.4462; neighbours 5 O at 1.96–2.07 Å
O ×1 at 0.4559 0.9879 0.5197; neighbours 2 Ru at 1.99–2.07 Å, 2 Mg at 2.06–2.11 Å, 2 Rb at 3.15–3.19 Å
O ×1 at 0.6068 0.5646 0.1794; neighbours 1 Ru at 1.96 Å, 1 Mg at 2.04 Å, 4 Rb at 2.81–3.70 Å
O ×1 at 0.9925 0.4484 0.5175; neighbours 2 Ru at 1.98–2.06 Å, 2 Mg at 2.06–2.11 Å, 3 Rb at 3.08–3.71 Å
Volume 94.7 Å³ per formula unit, formation energy -1.393 eV/atom

### Cs2RbNF6
Space group P1 (No. 1), 10 atoms in the conventional cell
Cell: a = 4.747 Å, b = 5.641 Å, c = 7.940 Å, α = 78.57 °, β = 76.65 °, γ = 88.74 °
Cs ×1 at 0.4448 0.5765 0.6372; neighbours 10 F at 2.84–3.62 Å
Cs ×1 at 0.6159 0.5863 0.1571; neighbours 10 F at 2.88–3.83 Å
Rb ×1 at 0.0080 0.0429 0.4541; neighbours 7 F at 2.62–3.50 Å
N ×1 at 0.0675 0.0523 0.9742; neighbours 3 F at 1.36–1.38 Å
F ×1 at 0.3200 0.0202 0.8560; neighbours 1 N at 1.37 Å, 3 Cs at 3.27–3.57 Å
F ×1 at 0.0273 0.5403 0.3944; neighbours 2 Rb at 2.75–2.96 Å, 4 Cs at 2.97–3.10 Å
F ×1 at 0.9166 0.1967 0.8695; neighbours 1 N at 1.36 Å, 4 Cs at 3.29–3.83 Å, 1 Rb at 3.50 Å
F ×1 at 0.8761 0.7406 0.7861; neighbours 1 Rb at 2.78 Å, 3 Cs at 2.84–2.90 Å
F ×1 at 0.1609 0.2174 0.0577; neighbours 1 N at 1.38 Å, 1 Rb at 3.02 Å, 3 Cs at 3.33–3.53 Å
F ×1 at 0.5631 0.0268 0.3137; neighbours 2 Rb at 2.62 Å, 3 Cs at 2.97–3.19 Å
Volume 202.7 Å³ per formula unit, formation energy -1.817 eV/atom

### KGdP4O12
Space group C2/c (No. 15), 72 atoms in the conventional cell
Cell: a = 7.790 Å, b = 12.258 Å, c = 10.460 Å, β = 110.80 °
K ×4 at 0.0000 0.8173 0.2500; neighbours 10 O at 2.72–3.35 Å
Gd ×4 at 0.0000 0.8807 0.7500; neighbours 8 O at 2.36–2.41 Å
P ×8 at 0.7831 0.5222 0.0617; neighbours 4 O at 1.47–1.60 Å
P ×8 at 0.9584 0.3278 1.0000; neighbours 4 O at 1.49–1.60 Å
O ×8 at 0.3509 0.4874 0.0803; neighbours 1 P at 1.49 Å, 1 Gd at 2.38 Å, 1 K at 2.72 Å
O ×8 at 0.9392 0.7586 0.9031; neighbours 1 P at 1.49 Å, 1 Gd at 2.36 Å, 1 K at 3.35 Å
O ×8 at 0.9328 0.4273 0.0877; neighbours 2 P at 1.58–1.60 Å
O ×8 at 0.7205 0.4755 0.6791; neighbours 1 P at 1.47 Å, 1 Gd at 2.40 Å, 1 K at 3.29 Å
O ×8 at 0.0938 0.3721 0.9269; neighbours 2 P at 1.59 Å, 1 K at 2.90 Å
O ×8 at 0.2126 0.7021 0.1142; neighbours 1 P at 1.49 Å, 1 Gd at 2.41 Å, 1 K at 2.90 Å
Volume 233.5 Å³ per formula unit, formation energy -2.778 eV/atom

---

Relaxed crystal structures (±5 kJ/mol per atom)

### SrLaAu2
Space group Imm2 (No. 44), 8 atoms in the conventional cell
Cell: a = 4.131 Å, b = 7.916 Å, c = 7.323 Å
Sr ×2 at 0.5000 0.0000 0.6712; neighbours 6 Au at 3.11–3.16 Å, 6 La at 3.96–4.30 Å, 2 Sr at 4.13 Å
La ×2 at 0.0000 0.0000 0.1567; neighbours 6 Au at 3.08–3.14 Å, 6 Sr at 3.96–4.30 Å, 2 La at 4.13 Å
Au ×4 at 0.5000 0.7618 0.3340; neighbours 3 La at 3.08–3.14 Å, 3 Sr at 3.11–3.16 Å
Volume 119.7 Å³ per formula unit, formation energy -198 kJ/mol

### ZnGeO3
Space group R-3 (No. 148), 30 atoms in the conventional cell
Cell: a = 4.943 Å, c = 13.783 Å
Zn ×6 at 0.0000 0.0000 0.6333; neighbours 6 O at 1.99–2.28 Å
Ge ×6 at 0.3333 0.6667 0.5107; neighbours 6 O at 1.86–1.92 Å, 3 Ge at 2.87 Å
O ×18 at 0.9846 0.3621 0.5762; neighbours 2 Ge at 1.86–1.92 Å, 2 Zn at 1.99–2.28 Å
Volume 48.6 Å³ per formula unit, formation energy -940 kJ/mol

### Ag2S
Space group Fm-3m (No. 225), 12 atoms in the conventional cell
Cell: a = 6.135 Å
Ag ×8 at 0.7500 0.7500 0.2500; neighbours 4 S at 2.66 Å
S ×4 at 0.5000 0.0000 0.0000; neighbours 8 Ag at 2.66 Å
Volume 57.7 Å³ per formula unit, formation energy -19 kJ/mol

### LuZn12
Space group I4/mmm (No. 139), 26 atoms in the conventional cell
Cell: a = 8.788 Å, c = 5.157 Å
Lu ×2 at 0.5000 0.5000 0.5000; neighbours 20 Zn at 3.10–3.36 Å
Zn ×8 at 0.7500 0.7500 0.2500; neighbours 10 Zn at 2.57–2.70 Å, 2 Lu at 3.36 Å
Zn ×8 at 0.5000 0.8528 0.5000; neighbours 9 Zn at 2.59–2.85 Å, 1 Lu at 3.10 Å
Zn ×8 at 0.5000 0.2851 0.0000; neighbours 10 Zn at 2.57–2.85 Å, 2 Lu at 3.20 Å
Volume 199.1 Å³ per formula unit, formation energy -197 kJ/mol